Relaxed crystal structure (calculated, from a machine-learned potential, ±3 kJ/mol per atom)

### Na8Ag3Al11Si13O48
Space group P1 (No. 1), 83 atoms in the conventional cell
Cell: a = 11.638 Å, b = 12.277 Å, c = 12.624 Å, α = 89.25 °, β = 89.09 °, γ = 89.77 °
Na: neighbours 3 to 5 O at 2.20–2.97 Å
Al: neighbours 4 O at 1.68–1.81 Å
Si: neighbours 4 O at 1.57–1.66 Å
Ag: neighbours 4 O at 2.21–2.74 Å
O: neighbours 0 to 2 Si at 1.57–1.66 Å, 0 to 2 Ag at 2.21–2.74 Å, 0 to 3 Na at 2.20–2.97 Å, 0 to 2 Al at 1.68–1.81 Å
Volume 1803.4 Å³ per formula unit, formation energy -23162 kJ/mol